Crystal structures (calculated, ±0.03 eV per atom)

AsN2O4
Space group P-1 (No. 2), 28 atoms in the conventional cell
Cell: a = 6.243 Å, b = 6.806 Å, c = 11.555 Å, α = 73.62 °, β = 86.46 °, γ = 87.45 °
As ×2 at 0.1861 0.9203 0.7391
As ×2 at 0.5572 0.6756 0.2553
N ×2 at 0.7895 0.7123 0.4417
N ×2 at 0.3600 0.8598 0.4239
N ×2 at 0.7244 0.9309 0.9265
N ×2 at 0.0565 0.5717 0.1468
O ×2 at 0.4022 0.7946 0.7151
O ×2 at 0.7267 0.8853 0.1966
O ×2 at 0.6713 0.2029 0.6850
O ×2 at 0.1541 0.3591 0.4603
O ×2 at 0.2021 0.9339 0.4528
O ×2 at 0.6883 0.5672 0.3982
O ×2 at 0.1395 0.6479 0.0543
O ×2 at 0.6406 0.7775 0.9434
Volume 117.5 Å³ per formula unit, formation energy -1.48 eV per formula unit

Li5V3P8O29
Space group P1 (No. 1), 90 atoms in the conventional cell
Cell: a = 9.574 Å, b = 9.583 Å, c = 13.765 Å, α = 92.80 °, β = 90.80 °, γ = 119.75 °
Li: neighbours 3 to 5 O at 1.82–2.29 Å
V: neighbours 6 O at 1.71–2.11 Å
P: neighbours 4 O at 1.46–1.64 Å
O: neighbours 1 to 2 P at 1.46–1.64 Å, 0 to 2 Li at 1.82–2.29 Å, 0 to 1 V at 1.71–2.11 Å
Volume 547.0 Å³ per formula unit, formation energy -111.57 eV per formula unit

Na4Br2O
Space group I4/mmm (No. 139), 14 atoms in the conventional cell
Cell: a = 4.470 Å, c = 14.810 Å
Na ×4 at 0.5000 0.5000 0.6523
Na ×4 at 0.0000 0.5000 0.0000
Br ×4 at 0.5000 0.5000 0.8486
O ×2 at 0.5000 0.5000 0.5000
Volume 148.0 Å³ per formula unit, formation energy -11.72 eV per formula unit
Same arrangement of atoms: Ba2ZrS4, Cs2CuF4, Rb2CuF4, Cs2HgF4